# Crystal structure (computed, from a machine-learned potential, ±0.03 eV per atom)

### Er5Co2Te2
Space group Cmcm (No. 63), 36 atoms in the conventional cell
Cell: a = 3.887 Å, b = 14.751 Å, c = 14.783 Å
Er ×4 at 0.5000 0.3930 0.7500; neighbours 2 Co at 2.84–3.13 Å, 2 Te at 3.14 Å, 10 Er at 3.43–3.89 Å
Er ×8 at 0.5000 0.2578 0.1301; neighbours 3 Co at 2.78–2.91 Å, 3 Te at 3.08–3.15 Å, 10 Er at 3.44–4.35 Å
Er ×8 at 0.5000 0.0370 0.6233; neighbours 3 Co at 2.79–2.83 Å, 4 Te at 3.26–3.30 Å, 9 Er at 3.43–4.35 Å
Co ×4 at 0.0000 0.0858 0.7500; neighbours 2 Co at 2.39 Å, 7 Er at 2.79–2.91 Å
Co ×4 at 0.5000 0.1806 0.7500; neighbours 2 Co at 2.39 Å, 7 Er at 2.78–3.13 Å
Te ×8 at 0.5000 0.3820 0.5377; neighbours 8 Er at 3.08–3.30 Å
Volume 211.9 Å³ per formula unit, formation energy −7.57 eV per formula unit